# Crystal structure (computed, ±0.03 eV per atom)

### MgI8O12F24
Space group P1 (No. 1), 45 atoms in the conventional cell
Cell: a = 8.857 Å, b = 9.194 Å, c = 9.545 Å, α = 88.57 °, β = 67.12 °, γ = 87.32 °
Mg ×1 at 0.0330 0.5952 0.1388; neighbours 4 F at 1.87–2.13 Å, 2 O at 2.09–2.14 Å
I ×1 at 0.4327 0.6789 0.8928; neighbours 2 O at 1.74–2.16 Å, 2 F at 1.83–1.87 Å
I ×1 at 0.0952 0.2472 0.0598; neighbours 3 O at 1.76–2.40 Å, 1 F at 2.00 Å
I ×1 at 0.5935 0.3063 0.0652; neighbours 3 O at 1.74–2.36 Å, 2 F at 1.85 Å
I ×1 at 0.8800 0.8026 0.9634; neighbours 3 O at 1.78–2.12 Å, 2 F at 1.89–1.96 Å
I ×1 at 0.3146 0.6025 0.3267; neighbours 2 O at 1.77–1.80 Å, 4 F at 1.83 Å
I ×1 at 0.1721 0.0449 0.6995; neighbours 2 O at 1.77–1.82 Å, 4 F at 1.82 Å
I ×1 at 0.6885 0.3868 0.6559; neighbours 2 O at 1.78–1.80 Å, 4 F at 1.82 Å
I ×1 at 0.8323 0.9230 0.3307; neighbours 4 F at 1.82–2.09 Å, 1 O at 1.92 Å
O ×1 at 0.5018 0.4970 0.7385; neighbours 2 I at 1.80–2.16 Å
O ×1 at 0.0624 0.1004 0.1905; neighbours 1 I at 1.77 Å
O ×1 at 0.5006 0.4992 0.2399; neighbours 2 I at 1.77–2.36 Å
O ×1 at 0.9691 0.9827 0.8153; neighbours 2 I at 1.82–2.12 Å
O ×1 at 0.2503 0.6238 0.1701; neighbours 1 I at 1.80 Å, 1 Mg at 2.09 Å
O ×1 at 0.2358 0.0913 0.8460; neighbours 2 I at 1.77–2.40 Å
O ×1 at 0.7420 0.3584 0.8164; neighbours 2 I at 1.78–2.27 Å
O ×1 at 0.7697 0.9120 0.1601; neighbours 2 I at 1.92–2.02 Å
O ×1 at 0.4128 0.3312 0.0353; neighbours 1 I at 1.74 Å
O ×1 at 0.0601 0.7889 0.0034; neighbours 1 I at 1.78 Å, 1 Mg at 2.14 Å
O ×1 at 0.5958 0.6376 0.9469; neighbours 1 I at 1.74 Å
O ×1 at 0.9159 0.2545 0.0221; neighbours 1 I at 1.76 Å
F ×1 at 0.1887 0.4446 0.4038; neighbours 1 I at 1.83 Å
F ×1 at 0.6616 0.4028 0.4758; neighbours 1 I at 1.83 Å
F ×1 at 0.1305 0.0030 0.5323; neighbours 1 I at 1.83 Å
F ×1 at 0.3476 0.6005 0.5044; neighbours 1 I at 1.83 Å
F ×1 at 0.6312 0.8480 0.4294; neighbours 1 I at 1.82 Å
F ×1 at 0.8157 0.9310 0.5365; neighbours 1 I at 1.91 Å
F ×1 at 0.3667 0.0998 0.5546; neighbours 1 I at 1.83 Å
F ×1 at 0.1306 0.7101 0.4427; neighbours 1 I at 1.83 Å
F ×1 at 0.8895 0.6991 0.3173; neighbours 1 Mg at 1.93 Å, 1 I at 2.09 Å
F ×1 at 0.5735 0.2214 0.6867; neighbours 1 I at 1.82 Å
F ×1 at 0.0911 0.2270 0.6806; neighbours 1 I at 1.82 Å
F ×1 at 0.4155 0.7763 0.2864; neighbours 1 I at 1.83 Å
F ×1 at 0.9820 0.6818 0.7916; neighbours 1 I at 1.89 Å
F ×1 at 0.5033 0.2064 0.2478; neighbours 1 I at 1.85 Å
F ×1 at 0.9986 0.3939 0.2263; neighbours 1 Mg at 2.00 Å, 1 I at 2.00 Å
F ×1 at 0.5474 0.7784 0.7171; neighbours 1 I at 1.83 Å
F ×1 at 0.8268 0.6186 0.0767; neighbours 1 I at 1.96 Å, 1 Mg at 2.13 Å
F ×1 at 0.6449 0.1214 0.9836; neighbours 1 I at 1.85 Å
F ×1 at 0.1592 0.4931 0.9614; neighbours 1 Mg at 1.87 Å
F ×1 at 0.3917 0.8633 0.9804; neighbours 1 I at 1.87 Å
F ×1 at 0.8194 0.5422 0.5895; neighbours 1 I at 1.82 Å
F ×1 at 0.7215 0.1016 0.3690; neighbours 1 I at 1.84 Å
F ×1 at 0.8680 0.2750 0.5415; neighbours 1 I at 1.82 Å
F ×1 at 0.2669 0.8607 0.6764; neighbours 1 I at 1.83 Å
Volume 715.2 Å³ per formula unit, formation energy -51.23 eV per formula unit